Coordination of Co by S alone, 229 crystal sites (calculated, from a machine-learned potential)

neighbours	share
6	56%
4	35%
5	4%
3	3%
other	2%